Crystal structures of CuIn2 (computed, machine-learned potential, ±1.9 kJ/mol)

a) P6_3mc, 61.8 Å³ per formula unit, relative energy 0.0 kJ/mol; a = 4.350 Å, c = 7.546 Å
   In (0.667, 0.333, 0.202): 4 Cu at 2.72 Å, 6 In at 3.11–3.17 Å
   In (0.000, 0.000, 0.959): 3 Cu at 2.67 Å, 6 In at 3.11–3.17 Å
   Cu (0.667, 0.333, 0.840): 7 In at 2.67–2.73 Å
b) I4/mcm, 61.6 Å³ per formula unit, relative energy 15.7 kJ/mol; a = 7.003 Å, c = 5.026 Å
   In (0.654, 0.154, 0.500): 2 Cu at 2.65 Å, 7 In at 3.06–3.32 Å
   Cu (0.000, 0.000, 0.500): 2 Cu at 2.51 Å, 4 In at 2.65 Å

A2CuInX6, space group Fm-3m: formation energy in kcal/mol (±0.7 kcal/mol per atom)

A \ X  F     Cl    Br
K      -595  -367  -288
Rb     -600  -377  -300
Cs     -602  -388

Crystal structures of Cu2In2O5 (±7 meV/atom)

1) P2/c, 105.2 Å³ per formula unit, energy above the lowest 0 meV/atom
   In: 6 O at 2.12–2.24 Å
   Cu: 4 O at 1.92–1.96 Å
   O: 1 to 2 Cu at 1.92–1.96 Å, 2 to 3 In at 2.12–2.24 Å
2) Pna2_1, 105.2 Å³ per formula unit, energy above the lowest 0 meV/atom
   In: 6 O at 2.12–2.24 Å
   Cu: 4 O at 1.92–1.96 Å
   O: 1 to 2 Cu at 1.92–1.96 Å, 2 to 3 In at 2.12–2.24 Å